# Crystal structures (computed, ±0.03 eV/atom)

LiBiSiO4
Space group Pnma (No. 62), 28 atoms in the conventional cell
Cell: a = 8.842 Å, b = 6.973 Å, c = 5.691 Å
Li ×4 at 0.0000 0.5000 0.0000
Si ×4 at 0.3196 0.2500 0.9122
Bi ×4 at 0.3455 0.7500 0.8693
O ×4 at 0.8594 0.7500 0.0068
O ×4 at 0.0935 0.7500 0.6710
O ×8 at 0.8631 0.4374 0.7393
Volume 87.7 Å³ per formula unit, formation energy -2.299 eV/atom

LiBiSiO4
Space group Pna2_1 (No. 33), 28 atoms in the conventional cell
Cell: a = 7.928 Å, b = 8.313 Å, c = 5.139 Å
Li ×4 at 0.3004 0.5815 0.9692
Si ×4 at 0.7394 0.5734 0.9874
Bi ×4 at 0.9764 0.7559 0.4535
O ×4 at 0.2460 0.6008 0.3357
O ×4 at 0.8600 0.5627 0.2482
O ×4 at 0.5464 0.5844 0.0955
O ×4 at 0.7863 0.7177 0.7939
Volume 84.7 Å³ per formula unit, formation energy -2.310 eV/atom


# Crystal structures (±3 kJ/mol per atom)

Li4Bi2Si4O13
Space group Pna2_1 (No. 33), 92 atoms in the conventional cell
Cell: a = 15.938 Å, b = 5.215 Å, c = 14.502 Å
Li ×4 at 0.0129 0.8569 0.7844; neighbours 4 O at 1.88–1.98 Å
Li ×4 at 0.8231 0.2560 0.0681; neighbours 3 O at 1.90–2.07 Å
Li ×4 at 0.8920 0.5709 0.8250; neighbours 3 O at 1.81–1.95 Å
Li ×4 at 0.7448 0.7638 0.1622; neighbours 4 O at 1.97–2.10 Å
Si ×4 at 0.9647 0.8381 0.9922; neighbours 4 O at 1.60–1.67 Å
Si ×4 at 0.9661 0.3425 0.6767; neighbours 4 O at 1.60–1.64 Å
Si ×4 at 0.7875 0.1096 0.2799; neighbours 4 O at 1.61–1.67 Å
Si ×4 at 0.7765 0.7941 0.9689; neighbours 4 O at 1.59–1.67 Å
Bi ×4 at 0.8981 0.6175 0.3675; neighbours 6 O at 2.13–2.79 Å
Bi ×4 at 0.8644 0.8296 0.5938; neighbours 6 O at 2.14–2.65 Å
O ×4 at 0.9767 0.6796 0.8987; neighbours 1 Si at 1.60 Å, 2 Li at 1.81–1.98 Å, 1 Bi at 2.57 Å
O ×4 at 0.0139 0.2116 0.7614; neighbours 1 Si at 1.60 Å, 1 Li at 1.88 Å, 1 Bi at 2.26 Å
O ×4 at 0.9784 0.6512 0.0824; neighbours 2 Si at 1.63–1.64 Å
O ×4 at 0.9741 0.9197 0.5022; neighbours 1 Si at 1.60 Å, 2 Bi at 2.25–2.79 Å
O ×4 at 0.9422 0.6379 0.7046; neighbours 1 Si at 1.64 Å, 2 Li at 1.95–1.98 Å, 1 Bi at 2.26 Å
O ×4 at 0.8739 0.2630 0.2996; neighbours 1 Si at 1.62 Å, 1 Li at 1.92 Å, 1 Bi at 2.13 Å
O ×4 at 0.8659 0.9430 0.9945; neighbours 2 Si at 1.66 Å, 1 Li at 2.07 Å
O ×4 at 0.8767 0.1934 0.6605; neighbours 1 Si at 1.64 Å, 1 Li at 1.97 Å, 1 Bi at 2.14 Å
O ×4 at 0.8004 0.8010 0.2842; neighbours 1 Si at 1.62 Å, 1 Li at 1.99 Å, 1 Bi at 2.19 Å
O ×4 at 0.7953 0.5058 0.4751; neighbours 1 Si at 1.59 Å, 2 Bi at 2.34–2.65 Å
O ×4 at 0.7833 0.6862 0.8607; neighbours 2 Si at 1.67 Å, 1 Li at 1.91 Å
O ×4 at 0.7528 0.1630 0.1776; neighbours 1 Si at 1.61 Å, 2 Li at 2.00–2.10 Å, 1 Bi at 2.39 Å
O ×4 at 0.7656 0.5666 0.0427; neighbours 1 Si at 1.61 Å, 2 Li at 1.90–2.04 Å, 1 Bi at 2.52 Å
Volume 301.3 Å³ per formula unit, formation energy -5574 kJ/mol

LiBiSiO4
Space group Pna2_1 (No. 33), 84 atoms in the conventional cell
Cell: a = 20.787 Å, b = 8.923 Å, c = 5.856 Å
Li ×4 at 0.5001 0.2499 0.9044; neighbours 4 O at 1.87–2.09 Å
Li ×4 at 0.3329 0.7472 0.6186; neighbours 4 O at 1.89–2.06 Å
Li ×4 at 0.3350 0.2472 0.9175; neighbours 4 O at 1.90–2.11 Å
Si ×4 at 0.4181 0.9440 0.9867; neighbours 4 O at 1.61–1.65 Å
Si ×4 at 0.4165 0.4463 0.5306; neighbours 4 O at 1.62–1.65 Å
Si ×4 at 0.2502 0.5466 0.0124; neighbours 4 O at 1.62–1.65 Å
Bi ×4 at 0.4172 0.5118 0.0443; neighbours 4 O at 2.12–2.26 Å
Bi ×4 at 0.4138 0.0129 0.4733; neighbours 5 O at 2.16–2.90 Å
Bi ×4 at 0.2516 0.9812 0.0196; neighbours 4 O at 2.16–2.27 Å
O ×4 at 0.5193 0.9498 0.4746; neighbours 1 Si at 1.61 Å, 1 Li at 1.87 Å, 1 Bi at 2.26 Å
O ×4 at 0.4782 0.5570 0.5224; neighbours 1 Si at 1.62 Å, 1 Li at 1.91 Å, 1 Bi at 2.26 Å
O ×4 at 0.4174 0.3450 0.7669; neighbours 1 Si at 1.65 Å, 2 Li at 2.08–2.11 Å, 1 Bi at 2.20 Å
O ×4 at 0.4176 0.3430 0.2995; neighbours 1 Si at 1.64 Å, 1 Bi at 2.12 Å
O ×4 at 0.4229 0.8390 0.2187; neighbours 1 Si at 1.65 Å, 1 Li at 2.09 Å, 1 Bi at 2.16 Å
O ×4 at 0.4097 0.8487 0.7503; neighbours 1 Si at 1.63 Å, 1 Li at 1.99 Å, 1 Bi at 2.19 Å
O ×4 at 0.3564 0.0532 0.0256; neighbours 1 Si at 1.63 Å, 1 Li at 1.90 Å, 2 Bi at 2.27–2.90 Å
O ×4 at 0.3529 0.5506 0.5232; neighbours 1 Si at 1.62 Å, 1 Li at 1.89 Å, 1 Bi at 2.26 Å
O ×4 at 0.3133 0.4413 0.0288; neighbours 1 Si at 1.62 Å, 1 Li at 1.91 Å, 1 Bi at 2.25 Å
O ×4 at 0.3105 0.9347 0.4792; neighbours 1 Si at 1.62 Å, 1 Li at 1.92 Å, 1 Bi at 2.26 Å
O ×4 at 0.2451 0.1516 0.2816; neighbours 1 Si at 1.65 Å, 1 Li at 2.06 Å, 1 Bi at 2.16 Å
O ×4 at 0.2584 0.1449 0.7477; neighbours 1 Si at 1.64 Å, 1 Li at 2.09 Å, 1 Bi at 2.16 Å
Volume 90.5 Å³ per formula unit, formation energy -1516 kJ/mol

LiBiSiO4
Space group Cc (No. 9), 28 atoms in the conventional cell
Cell: a = 8.680 Å, b = 5.059 Å, c = 8.825 Å, β = 104.94 °
Li ×4 at 0.6800 0.7379 0.6980; neighbours 4 O at 1.86–1.91 Å
Si ×4 at 0.8175 0.7826 0.0831; neighbours 4 O at 1.61–1.65 Å
Bi ×4 at 0.0262 0.7076 0.8012; neighbours 4 O at 2.10–2.34 Å
O ×4 at 0.8157 0.7981 0.9000; neighbours 1 Si at 1.61 Å, 1 Li at 1.89 Å, 1 Bi at 2.27 Å
O ×4 at 0.6575 0.9146 0.1109; neighbours 1 Si at 1.62 Å, 1 Li at 1.91 Å, 1 Bi at 2.34 Å
O ×4 at 0.8325 0.5281 0.6409; neighbours 1 Si at 1.65 Å, 1 Li at 1.86 Å, 1 Bi at 2.10 Å
O ×4 at 0.4821 0.5779 0.6889; neighbours 1 Si at 1.65 Å, 1 Li at 1.88 Å, 1 Bi at 2.11 Å
Volume 93.6 Å³ per formula unit, formation energy -1552 kJ/mol

LiBiSiO4
Space group P2_1 (No. 4), 28 atoms in the conventional cell
Cell: a = 4.877 Å, b = 10.324 Å, c = 6.974 Å, β = 91.86 °
Li ×2 at 0.8077 0.9861 0.7397; neighbours 5 O at 1.98–2.41 Å
Li ×2 at 0.6905 0.0172 0.2352; neighbours 5 O at 1.98–2.31 Å
Si ×2 at 0.6222 0.4189 0.4969; neighbours 4 O at 1.60–1.65 Å
Si ×2 at 0.1210 0.0808 0.0232; neighbours 4 O at 1.60–1.65 Å
Bi ×2 at 0.6795 0.2878 0.9824; neighbours 6 O at 2.17–2.76 Å
Bi ×2 at 0.1741 0.2150 0.4900; neighbours 6 O at 2.17–2.76 Å
O ×2 at 0.4954 0.5646 0.5135; neighbours 1 Si at 1.63 Å, 2 Li at 2.06–2.41 Å, 1 Bi at 2.24 Å
O ×2 at 0.5230 0.3425 0.6907; neighbours 1 Si at 1.65 Å, 1 Li at 2.15 Å, 2 Bi at 2.22–2.54 Å
O ×2 at 0.4462 0.3385 0.3299; neighbours 1 Si at 1.65 Å, 1 Li at 2.01 Å, 2 Bi at 2.17–2.76 Å
O ×2 at 0.4480 0.0758 0.0191; neighbours 1 Si at 1.60 Å, 1 Li at 1.98 Å, 1 Bi at 2.48 Å
O ×2 at 0.9896 0.9350 0.0148; neighbours 1 Si at 1.64 Å, 2 Li at 2.15–2.31 Å, 1 Bi at 2.22 Å
O ×2 at 0.9905 0.1546 0.2087; neighbours 1 Si at 1.65 Å, 1 Li at 2.05 Å, 2 Bi at 2.22–2.56 Å
O ×2 at 0.9687 0.1607 0.8446; neighbours 1 Si at 1.65 Å, 1 Li at 2.09 Å, 2 Bi at 2.17–2.76 Å
O ×2 at 0.9436 0.4230 0.4597; neighbours 1 Si at 1.60 Å, 1 Li at 1.98 Å, 1 Bi at 2.43 Å
Volume 87.7 Å³ per formula unit, formation energy -1553 kJ/mol

LiBiSi3O8
Space group P1 (No. 1), 26 atoms in the conventional cell
Cell: a = 7.028 Å, b = 7.228 Å, c = 7.637 Å, α = 111.89 °, β = 106.17 °, γ = 98.36 °
Li ×1 at 0.8068 0.2023 0.8404; neighbours 4 O at 1.90–2.11 Å
Li ×1 at 0.3247 0.5566 0.8413; neighbours 4 O at 1.90–2.36 Å
Si ×1 at 0.6375 0.4165 0.1586; neighbours 4 O at 1.59–1.64 Å
Si ×1 at 0.6210 0.2090 0.4316; neighbours 4 O at 1.56–1.65 Å
Si ×1 at 0.7757 0.8399 0.1808; neighbours 4 O at 1.59–1.62 Å
Si ×1 at 0.2203 0.8294 0.2084; neighbours 4 O at 1.57–1.65 Å
Si ×1 at 0.2144 0.1445 0.7804; neighbours 4 O at 1.61–1.64 Å
Si ×1 at 0.3920 0.7799 0.5654; neighbours 4 O at 1.59–1.64 Å
Bi ×1 at 0.1268 0.2883 0.3681; neighbours 6 O at 2.10–2.79 Å
Bi ×1 at 0.8654 0.7429 0.7446; neighbours 5 O at 2.11–2.77 Å
O ×1 at 0.8356 0.3459 0.1326; neighbours 1 Si at 1.59 Å, 1 Li at 2.01 Å, 1 Bi at 2.52 Å
O ×1 at 0.7393 0.0599 0.3069; neighbours 2 Si at 1.62–1.64 Å, 1 Bi at 2.79 Å
O ×1 at 0.4263 0.3145 0.9594; neighbours 2 Si at 1.63 Å, 1 Li at 2.36 Å
O ×1 at 0.3809 0.0657 0.3439; neighbours 2 Si at 1.65 Å, 1 Bi at 2.57 Å
O ×1 at 0.0242 0.8939 0.2640; neighbours 2 Si at 1.61–1.63 Å, 1 Bi at 2.58 Å
O ×1 at 0.5879 0.3799 0.3409; neighbours 2 Si at 1.63 Å
O ×1 at 0.6733 0.6668 0.2350; neighbours 2 Si at 1.59–1.64 Å
O ×1 at 0.7292 0.3313 0.6661; neighbours 1 Si at 1.56 Å, 1 Li at 1.90 Å, 1 Bi at 2.77 Å
O ×1 at 0.2939 0.6869 0.3177; neighbours 2 Si at 1.61–1.64 Å
O ×1 at 0.1430 0.2644 0.6417; neighbours 1 Si at 1.62 Å, 1 Li at 2.04 Å, 1 Bi at 2.13 Å
O ×1 at 0.3238 0.5757 0.5998; neighbours 1 Si at 1.62 Å, 1 Li at 1.90 Å, 1 Bi at 2.10 Å
O ×1 at 0.0450 0.0775 0.8687; neighbours 1 Si at 1.62 Å, 1 Li at 2.01 Å, 1 Bi at 2.25 Å
O ×1 at 0.6324 0.8914 0.6496; neighbours 1 Si at 1.59 Å, 1 Li at 2.11 Å, 1 Bi at 2.19 Å
O ×1 at 0.7028 0.7689 0.9430; neighbours 1 Si at 1.59 Å, 1 Bi at 2.11 Å
O ×1 at 0.2657 0.9352 0.6575; neighbours 2 Si at 1.61 Å
O ×1 at 0.1761 0.7321 0.9744; neighbours 1 Si at 1.57 Å, 1 Li at 1.94 Å, 1 Bi at 2.42 Å
Volume 166.0 Å³ per formula unit, formation energy -3306 kJ/mol

Li5BiSi2O8
Space group C2 (No. 5), 32 atoms in the conventional cell
Cell: a = 7.380 Å, b = 7.711 Å, c = 6.365 Å, β = 91.32 °
Li ×4 at 0.6763 0.4905 0.2828; neighbours 4 O at 1.94–2.16 Å
Li ×2 at 0.0000 0.3263 0.5000; neighbours 4 O at 1.89–1.91 Å
Li ×2 at 0.0000 0.6758 0.5000; neighbours 4 O at 1.97–2.03 Å
Li ×2 at 0.0000 0.7127 0.0000; neighbours 4 O at 1.87–2.21 Å
Si ×4 at 0.6700 0.4925 0.7372; neighbours 4 O at 1.60–1.68 Å
Bi ×2 at 0.0000 0.3188 0.0000; neighbours 4 O at 2.18–2.26 Å
O ×4 at 0.8106 0.4900 0.5488; neighbours 1 Si at 1.60 Å, 3 Li at 1.91–2.03 Å
O ×4 at 0.7789 0.5209 0.9698; neighbours 1 Si at 1.68 Å, 2 Li at 2.16–2.21 Å, 1 Bi at 2.26 Å
O ×4 at 0.9633 0.8276 0.2539; neighbours 1 Si at 1.61 Å, 3 Li at 1.87–2.02 Å
O ×4 at 0.9686 0.1616 0.2819; neighbours 1 Si at 1.66 Å, 2 Li at 1.89–2.02 Å, 1 Bi at 2.18 Å
Volume 181.1 Å³ per formula unit, formation energy -3783 kJ/mol